## Relaxed crystal structures (calculated, ±0.03 eV per atom)

NI
Space group Amm2 (No. 38), 4 atoms in the conventional cell
Cell: a = 3.415 Å, b = 3.828 Å, c = 6.235 Å
I ×2 at 0.0000 0.5000 0.8470; neighbours 2 N at 2.09 Å
N ×2 at 0.5000 0.5000 0.6526; neighbours 2 I at 2.09 Å
Volume 40.8 Å³ per formula unit, formation energy 3.91 eV per formula unit

NaPr4N2I7
Space group Pna2_1 (No. 33), 56 atoms in the conventional cell
Cell: a = 13.872 Å, b = 10.827 Å, c = 11.823 Å
Na ×4 at 0.0930 0.9510 0.7531; neighbours 6 I at 2.99–3.34 Å
Pr ×4 at 0.5878 0.8876 0.5546; neighbours 2 N at 2.28–2.31 Å, 6 I at 3.14–4.01 Å
Pr ×4 at 0.1055 0.4126 0.8189; neighbours 2 N at 2.30 Å, 5 I at 3.11–4.01 Å
Pr ×4 at 0.5873 0.8747 0.0800; neighbours 2 N at 2.31–2.33 Å, 6 I at 3.20–3.75 Å
Pr ×4 at 0.5879 0.1254 0.3155; neighbours 2 N at 2.32 Å, 7 I at 3.18–4.10 Å
I ×4 at 0.9701 0.1856 0.7936; neighbours 1 Na at 3.10 Å, 3 Pr at 3.11–3.87 Å
I ×4 at 0.2966 0.1894 0.2996; neighbours 1 Na at 3.27 Å, 5 Pr at 3.30–4.10 Å
I ×4 at 0.2707 0.8701 0.0856; neighbours 4 Pr at 3.28–3.75 Å
I ×4 at 0.2372 0.6017 0.3285; neighbours 1 Na at 3.00 Å, 4 Pr at 3.22–4.01 Å
I ×4 at 0.2554 0.4225 0.0349; neighbours 4 Pr at 3.25–4.08 Å, 1 Na at 3.34 Å
I ×4 at 0.0570 0.1737 0.1122; neighbours 1 Na at 2.99 Å, 2 Pr at 3.14–3.27 Å
I ×4 at 0.4811 0.6459 0.9633; neighbours 1 Na at 3.11 Å, 2 Pr at 3.18–3.20 Å
N ×4 at 0.5046 0.9879 0.9429; neighbours 4 Pr at 2.28–2.33 Å
N ×4 at 0.9972 0.4936 0.1916; neighbours 4 Pr at 2.31 Å
Volume 443.9 Å³ per formula unit, formation energy -23.86 eV per formula unit